# Mixtures of solids and their lowest-energy products at 0 K (computed)

3 EuCl3 + U = 3 EuCl2 + UCl3
Formation energies (kJ/mol): EuCl3 -928.4; U 0.0; EuCl2 -825.5; UCl3 -884.1.
ΔE = 3×(-825.5) + 1×(-884.1) − 3×(-928.4) − 1×(0.0) ≈ -575 ± 20 kJ/mol

3 CsF + Y = 3 Cs + YF3
Formation energies (kJ/mol): CsF -555.3; Y 0.0; Cs 0.0; YF3 -1734.3.
ΔE = 3×(0.0) + 1×(-1734.3) − 3×(-555.3) − 1×(0.0) ≈ -68 ± 13 kJ/mol

MgCl2 + Rh: no products of lower energy found

EuCl2 + Pa: no products of lower energy found

InF3 + BiF3: no products of lower energy found

ReS2 + Sc2S3: no products of lower energy found